## Crystal structures (computed, ±0.03 eV per atom)

Na3ZnTa5Si6S3O36
Space group Cc (No. 9), 216 atoms in the conventional cell
Cell: a = 15.004 Å, b = 8.720 Å, c = 22.438 Å, β = 90.97 °
Na ×4 at 0.9173 0.9168 0.4882; neighbours 5 O at 2.39–2.54 Å
Na ×4 at 0.8329 0.5121 0.1701; neighbours 6 O at 2.25–2.82 Å
Na ×4 at 0.1771 0.4329 0.8392; neighbours 7 O at 2.28–2.98 Å
Ta ×4 at 0.0085 0.9880 0.6398; neighbours 6 O at 1.87–2.11 Å
Ta ×4 at 0.0038 0.9882 0.3579; neighbours 6 O at 1.86–2.19 Å
Ta ×4 at 0.8383 0.5111 0.0205; neighbours 6 O at 1.88–2.14 Å
Ta ×4 at 0.1643 0.5085 0.9837; neighbours 6 O at 1.87–2.13 Å
Ta ×4 at 0.1672 0.4811 0.6904; neighbours 6 O at 1.86–2.17 Å
Zn ×4 at 0.8318 0.4577 0.3125; neighbours 5 O at 1.91–2.23 Å
Si ×4 at 0.6525 0.6306 0.7498; neighbours 4 O at 1.57–1.65 Å
Si ×4 at 0.8287 0.2039 0.4106; neighbours 4 O at 1.57–1.64 Å
Si ×4 at 0.9701 0.6226 0.4119; neighbours 4 O at 1.56–1.69 Å
Si ×4 at 0.0260 0.6572 0.0833; neighbours 4 O at 1.59–1.63 Å
Si ×4 at 0.1747 0.2294 0.0879; neighbours 4 O at 1.60–1.62 Å
Si ×4 at 0.3087 0.6684 0.0877; neighbours 4 O at 1.60–1.63 Å
S ×4 at 0.3605 0.6218 0.7453; neighbours 4 O at 1.42–1.49 Å
S ×4 at 0.0088 0.7063 0.7496; neighbours 4 O at 1.44–1.49 Å
S ×4 at 0.6893 0.6373 0.4179; neighbours 4 O at 1.42–1.50 Å
O ×4 at 0.4029 0.5305 0.6986; neighbours 1 S at 1.47 Å, 1 Ta at 2.11 Å
O ×4 at 0.0218 0.7967 0.6951; neighbours 1 S at 1.47 Å, 1 Ta at 2.09 Å
O ×4 at 0.5863 0.5862 0.6940; neighbours 1 Si at 1.63 Å, 1 Ta at 1.88 Å
O ×4 at 0.5928 0.4111 0.3086; neighbours 1 Si at 1.65 Å, 1 Ta at 1.87 Å
O ×4 at 0.0093 0.1940 0.3025; neighbours 1 S at 1.47 Å, 1 Ta at 2.19 Å
O ×4 at 0.4042 0.4187 0.3034; neighbours 1 S at 1.49 Å, 1 Ta at 2.01 Å
O ×4 at 0.7378 0.5969 0.3663; neighbours 1 S at 1.42 Å, 1 Zn at 2.23 Å
O ×4 at 0.7962 0.2658 0.3483; neighbours 1 Si at 1.57 Å, 1 Zn at 1.94 Å, 1 Na at 2.49 Å
O ×4 at 0.9294 0.5530 0.3537; neighbours 1 Si at 1.56 Å, 1 Zn at 1.91 Å
O ×4 at 0.9058 0.3698 0.9706; neighbours 1 Si at 1.65 Å, 1 Ta at 1.96 Å, 1 Na at 2.54 Å
O ×4 at 0.8490 0.6696 0.9628; neighbours 1 Si at 1.63 Å, 1 Ta at 1.90 Å
O ×4 at 0.7209 0.4351 0.9735; neighbours 1 S at 1.47 Å, 1 Ta at 2.14 Å
O ×4 at 0.0950 0.6534 0.0302; neighbours 1 Si at 1.59 Å, 1 Ta at 1.95 Å
O ×4 at 0.1431 0.3443 0.0351; neighbours 1 Si at 1.62 Å, 1 Ta at 1.87 Å
O ×4 at 0.2714 0.5801 0.0295; neighbours 1 Si at 1.61 Å, 1 Ta at 1.99 Å, 1 Na at 2.39 Å
O ×4 at 0.2517 0.3755 0.6463; neighbours 1 Si at 1.63 Å, 1 Ta at 1.86 Å
O ×4 at 0.1849 0.6731 0.6489; neighbours 1 Si at 1.62 Å, 1 Ta at 1.94 Å
O ×4 at 0.0692 0.4175 0.6439; neighbours 1 Si at 1.63 Å, 1 Ta at 1.87 Å
O ×4 at 0.9115 0.8856 0.5961; neighbours 1 Si at 1.62 Å, 1 Ta at 1.96 Å, 1 Na at 2.44 Å
O ×4 at 0.0958 0.8968 0.5933; neighbours 1 Si at 1.62 Å, 1 Ta at 1.87 Å
O ×4 at 0.9929 0.1691 0.5949; neighbours 1 Si at 1.62 Å, 1 Ta at 1.88 Å
O ×4 at 0.5934 0.5885 0.4123; neighbours 1 S at 1.50 Å, 1 Ta at 2.00 Å
O ×4 at 0.9174 0.0942 0.4064; neighbours 1 Si at 1.64 Å, 1 Ta at 1.94 Å, 1 Na at 2.40 Å
O ×4 at 0.9933 0.8110 0.4035; neighbours 1 Si at 1.69 Å, 1 Ta at 1.86 Å, 1 Na at 2.42 Å
O ×4 at 0.7441 0.4556 0.2467; neighbours 1 Si at 1.57 Å, 1 Zn at 1.96 Å, 1 Na at 2.25 Å
O ×4 at 0.9268 0.3788 0.2434; neighbours 1 S at 1.44 Å, 1 Zn at 2.23 Å, 1 Na at 2.44 Å
O ×4 at 0.8655 0.7179 0.2339; neighbours 1 S at 1.42 Å, 1 Na at 2.34 Å
O ×4 at 0.9385 0.5569 0.0690; neighbours 1 Si at 1.61 Å, 1 Ta at 1.88 Å, 1 Na at 2.82 Å
O ×4 at 0.7649 0.6435 0.0713; neighbours 1 Si at 1.60 Å, 1 Ta at 1.97 Å, 1 Na at 2.68 Å
O ×4 at 0.8062 0.3504 0.0783; neighbours 1 Si at 1.60 Å, 1 Ta at 1.97 Å, 1 Na at 2.52 Å
O ×4 at 0.0668 0.4529 0.9304; neighbours 1 Si at 1.64 Å, 1 Ta at 1.94 Å, 1 Na at 2.66 Å
O ×4 at 0.2491 0.4081 0.9340; neighbours 1 Si at 1.64 Å, 1 Ta at 1.92 Å, 1 Na at 2.38 Å
O ×4 at 0.1882 0.6949 0.9245; neighbours 1 S at 1.47 Å, 1 Ta at 2.13 Å, 1 Na at 2.98 Å
O ×4 at 0.2680 0.5646 0.7513; neighbours 1 S at 1.48 Å, 1 Ta at 2.15 Å, 1 Na at 2.68 Å
O ×4 at 0.0872 0.6018 0.7547; neighbours 1 S at 1.49 Å, 1 Ta at 2.17 Å, 1 Na at 2.74 Å
O ×4 at 0.1576 0.3188 0.7485; neighbours 1 Si at 1.64 Å, 1 Ta at 1.93 Å, 1 Na at 2.28 Å
Volume 733.9 Å³ per formula unit, formation energy -142.44 eV per formula unit

Na18Zn16Ta8Si9S27O144
Space group P1 (No. 1), 222 atoms in the conventional cell
Cell: a = 8.719 Å, b = 15.107 Å, c = 21.849 Å, α = 91.72 °, β = 90.01 °, γ = 90.21 °
Na: neighbours 6 to 8 O at 2.20–2.95 Å
Ta: neighbours 6 O at 1.82–2.15 Å
Zn: neighbours 4 to 6 O at 1.86–2.34 Å
Si: neighbours 4 O at 1.56–1.71 Å
S: neighbours 4 O at 1.42–1.58 Å
O: neighbours 0 to 1 Si at 1.56–1.71 Å, 0 to 1 Zn at 1.86–2.34 Å, 0 to 3 Na at 2.20–2.95 Å, 0 to 1 S at 1.42–1.58 Å, 0 to 1 Ta at 1.82–2.15 Å
Volume 2876.8 Å³ per formula unit, formation energy -461.17 eV per formula unit

Na18Zn4Ta20Si27S9O144
Space group P1 (No. 1), 222 atoms in the conventional cell
Cell: a = 8.811 Å, b = 15.253 Å, c = 22.135 Å, α = 89.45 °, β = 89.97 °, γ = 89.86 °
Na: neighbours 6 to 8 O at 2.22–3.01 Å
Ta: neighbours 6 O at 1.82–2.29 Å
Zn: neighbours 5 to 6 O at 1.93–2.29 Å
Si: neighbours 4 O at 1.56–1.70 Å
S: neighbours 4 O at 1.42–1.51 Å
O: neighbours 0 to 1 Si at 1.56–1.70 Å, 0 to 1 Ta at 1.82–2.29 Å, 0 to 1 S at 1.42–1.51 Å, 0 to 3 Na at 2.22–3.01 Å, 0 to 1 Zn at 1.93–2.29 Å
Volume 2974.5 Å³ per formula unit, formation energy -600.93 eV per formula unit

Na6Zn4Ta2Si3S6O36
Space group P3c1 (No. 158), 114 atoms in the conventional cell
Cell: a = 8.758 Å, c = 21.860 Å
Na ×6 at 0.9947 0.6884 0.9102; neighbours 7 O at 2.18–2.97 Å
Na ×2 at 0.0000 0.0000 0.4963; neighbours 6 O at 2.52–2.58 Å
Na ×2 at 0.6667 0.3333 0.8263; neighbours 6 O at 2.34–2.78 Å
Na ×2 at 0.3333 0.6667 0.1570; neighbours 6 O at 2.37–2.48 Å
Ta ×2 at 0.6667 0.3333 0.9834; neighbours 6 O at 1.92–1.99 Å
Ta ×2 at 0.3333 0.6667 0.3143; neighbours 6 O at 1.88–2.11 Å
Zn ×2 at 0.0000 0.0000 0.3507; neighbours 6 O at 2.00–2.12 Å
Zn ×2 at 0.0000 0.0000 0.6478; neighbours 6 O at 2.07–2.13 Å
Zn ×2 at 0.6667 0.3333 0.6869; neighbours 6 O at 2.01–2.15 Å
Zn ×2 at 0.3333 0.6667 0.0093; neighbours 3 O at 1.94 Å
Si ×6 at 0.6264 0.6700 0.9191; neighbours 4 O at 1.57–1.69 Å
S ×6 at 0.2975 0.9933 0.2487; neighbours 4 O at 1.45–1.51 Å
S ×6 at 0.9589 0.3280 0.5892; neighbours 4 O at 1.45–1.53 Å
O ×6 at 0.2077 0.9875 0.3055; neighbours 1 S at 1.46 Å, 1 Zn at 2.12 Å, 1 Na at 2.44 Å
O ×6 at 0.7888 0.9883 0.6947; neighbours 1 S at 1.45 Å, 1 Zn at 2.07 Å
O ×6 at 0.8641 0.3204 0.6445; neighbours 1 S at 1.45 Å, 1 Zn at 2.01 Å
O ×6 at 0.4654 0.3013 0.0352; neighbours 1 S at 1.53 Å, 1 Ta at 1.99 Å
O ×6 at 0.5596 0.7479 0.9704; neighbours 1 Si at 1.57 Å, 1 Zn at 1.94 Å, 1 Na at 2.36 Å
O ×6 at 0.1298 0.6221 0.3577; neighbours 1 Si at 1.69 Å, 1 Ta at 1.88 Å, 1 Na at 2.66 Å
O ×6 at 0.9796 0.8051 0.4044; neighbours 1 Si at 1.57 Å, 1 Zn at 2.00 Å, 3 Na at 2.18–2.58 Å
O ×6 at 0.9916 0.1805 0.5848; neighbours 1 S at 1.46 Å, 1 Zn at 2.13 Å, 1 Na at 2.52 Å
O ×6 at 0.6702 0.1467 0.7501; neighbours 1 S at 1.47 Å, 1 Zn at 2.15 Å, 1 Na at 2.34 Å
O ×6 at 0.6093 0.4751 0.9315; neighbours 1 Si at 1.66 Å, 1 Ta at 1.92 Å, 3 Na at 2.31–2.97 Å
O ×6 at 0.3811 0.4981 0.0829; neighbours 1 S at 1.45 Å, 1 Na at 2.37 Å
O ×6 at 0.3139 0.8294 0.2470; neighbours 1 S at 1.51 Å, 1 Ta at 2.11 Å, 1 Na at 2.48 Å
Volume 726.1 Å³ per formula unit, formation energy -122.82 eV per formula unit

Na18Zn8Ta4Si9S9O72
Space group P1 (No. 1), 120 atoms in the conventional cell
Cell: a = 8.861 Å, b = 8.871 Å, c = 22.143 Å, α = 89.04 °, β = 87.16 °, γ = 60.13 °
Na: neighbours 5 to 8 O at 2.19–3.05 Å
Ta: neighbours 6 O at 1.81–2.22 Å
Zn: neighbours 4 to 5 O at 1.88–2.34 Å
Si: neighbours 4 O at 1.58–1.73 Å
S: neighbours 4 O at 1.42–1.54 Å
O: neighbours 0 to 1 Si at 1.58–1.73 Å, 0 to 1 Zn at 1.88–2.34 Å, 0 to 3 Na at 2.19–3.05 Å, 0 to 1 S at 1.42–1.54 Å, 0 to 1 Ta at 1.81–2.22 Å
Volume 1507.3 Å³ per formula unit, formation energy -272.00 eV per formula unit

Na18Zn8Ta16Si21S15O144
Space group P1 (No. 1), 222 atoms in the conventional cell
Cell: a = 8.774 Å, b = 15.140 Å, c = 22.143 Å, α = 89.40 °, β = 89.96 °, γ = 89.94 °
Na: neighbours 5 to 8 O at 2.21–3.04 Å
Ta: neighbours 6 O at 1.82–2.27 Å
Zn: neighbours 4 to 6 O at 1.88–2.31 Å
Si: neighbours 4 O at 1.54–1.75 Å
S: neighbours 4 O at 1.41–1.53 Å
O: neighbours 0 to 1 Si at 1.54–1.75 Å, 0 to 1 Zn at 1.88–2.31 Å, 0 to 1 S at 1.41–1.53 Å, 0 to 3 Na at 2.21–3.04 Å, 0 to 1 Ta at 1.82–2.27 Å
Volume 2941.2 Å³ per formula unit, formation energy -545.72 eV per formula unit

* * *

Na2Zr4Ta4Si7S5O48
Space group P1 (No. 1), 210 atoms in the conventional cell
Cell: a = 8.795 Å, b = 15.291 Å, c = 22.679 Å, α = 89.06 °, β = 89.95 °, γ = 89.98 °
Na: neighbours 5 to 6 O at 2.28–2.85 Å
Zr: neighbours 6 O at 1.92–2.29 Å
Ta: neighbours 6 O at 1.83–2.28 Å
Si: neighbours 4 O at 1.57–1.68 Å
S: neighbours 4 O at 1.44–1.50 Å
O: neighbours 0 to 1 Si at 1.57–1.68 Å, 0 to 1 Zr at 1.92–2.29 Å, 0 to 2 Na at 2.28–2.85 Å, 0 to 1 Ta at 1.83–2.28 Å, 0 to 1 S at 1.44–1.50 Å
Volume 1016.5 Å³ per formula unit, formation energy -190.07 eV per formula unit

---

Na4Zr2Ta2Si5SO24
Space group P1 (No. 1), 114 atoms in the conventional cell
Cell: a = 8.902 Å, b = 8.917 Å, c = 22.380 Å, α = 89.23 °, β = 89.41 °, γ = 60.06 °
Na: neighbours 5 to 8 O at 2.29–3.04 Å
Zr: neighbours 6 O at 1.96–2.31 Å
Ta: neighbours 6 O at 1.87–2.22 Å
Si: neighbours 4 O at 1.58–1.66 Å
S: neighbours 4 O at 1.46–1.48 Å
O: neighbours 0 to 1 Si at 1.58–1.66 Å, 0 to 1 Zr at 1.96–2.31 Å, 0 to 3 Na at 2.29–3.04 Å, 0 to 1 Ta at 1.87–2.22 Å, 0 to 1 S at 1.46–1.48 Å
Volume 513.1 Å³ per formula unit, formation energy -111.66 eV per formula unit

---

Na6Zr4Ta4Si9S3O48
Space group P1 (No. 1), 222 atoms in the conventional cell
Cell: a = 8.860 Å, b = 15.430 Å, c = 22.366 Å, α = 90.27 °, β = 90.01 °, γ = 90.07 °
Na: neighbours 6 to 8 O at 2.29–3.01 Å
Zr: neighbours 6 O at 1.91–2.39 Å
Ta: neighbours 6 O at 1.83–2.31 Å
Si: neighbours 4 O at 1.58–1.67 Å
S: neighbours 4 O at 1.44–1.50 Å
O: neighbours 0 to 1 Si at 1.58–1.67 Å, 0 to 1 Ta at 1.83–2.31 Å, 0 to 1 S at 1.44–1.50 Å, 0 to 1 Zr at 1.91–2.39 Å, 0 to 2 Na at 2.29–3.01 Å
Volume 1019.2 Å³ per formula unit, formation energy -212.48 eV per formula unit

---

Na2Ti4Si3S3O24
Space group P1 (No. 1), 108 atoms in the conventional cell
Cell: a = 8.570 Å, b = 8.571 Å, c = 21.848 Å, α = 89.55 °, β = 89.28 °, γ = 60.04 °
Na: neighbours 6 O at 2.29–2.73 Å
Ti: neighbours 6 O at 1.74–2.31 Å
Si: neighbours 4 O at 1.58–1.66 Å
S: neighbours 4 O at 1.44–1.49 Å
O: neighbours 0 to 1 Si at 1.58–1.66 Å, 1 Ti at 1.74–2.31 Å, 0 to 1 S at 1.44–1.49 Å, 0 to 1 Na at 2.29–2.73 Å
Volume 463.4 Å³ per formula unit, formation energy -92.60 eV per formula unit